# Crystal structures (calculated, ±0.03 eV/atom)

Li3V5O12
Space group P2_1/c (No. 14), 80 atoms in the conventional cell
Cell: a = 8.720 Å, b = 9.034 Å, c = 14.891 Å, β = 125.08 °
Li ×4; neighbours 4 O at 1.93–2.16 Å
Li ×4; neighbours 4 O at 1.95–2.02 Å
Li ×4; neighbours 4 O at 1.98–2.09 Å
V ×4; neighbours 6 O at 1.95–2.04 Å
V ×4; neighbours 6 O at 1.95–2.03 Å
V ×4; neighbours 4 O at 1.70–1.73 Å
V ×4; neighbours 4 O at 1.65–1.78 Å
V ×4; neighbours 4 O at 1.66–1.74 Å
O ×4; neighbours 2 V at 1.70–1.97 Å, 1 Li at 2.16 Å
O ×4; neighbours 2 V at 1.66–2.03 Å
O ×4; neighbours 2 V at 1.71–2.04 Å, 1 Li at 1.95 Å
O ×4; neighbours 2 V at 1.78–2.00 Å, 2 Li at 1.95–2.03 Å
O ×4; neighbours 2 V at 1.73–1.98 Å, 1 Li at 1.96 Å
O ×4; neighbours 2 V at 1.73–1.97 Å, 1 Li at 2.01 Å
O ×4; neighbours 2 V at 1.65–1.97 Å
O ×4; neighbours 2 V at 1.72–2.03 Å, 2 Li at 1.98–2.09 Å
O ×4; neighbours 2 V at 1.74–1.95 Å, 1 Li at 1.99 Å
O ×4; neighbours 2 V at 1.71–1.99 Å, 1 Li at 1.98 Å
O ×4; neighbours 2 V at 1.72–2.04 Å, 1 Li at 1.93 Å
O ×4; neighbours 2 V at 1.74–1.95 Å, 1 Li at 2.02 Å
Volume 240.0 Å³ per formula unit, formation energy -2.460 eV/atom

---

Li2V12O29
Space group Cm (No. 8), 86 atoms in the conventional cell
Cell: a = 27.768 Å, b = 3.610 Å, c = 10.149 Å, β = 102.62 °
Li ×2; neighbours 5 O at 1.96–2.27 Å
Li ×2; neighbours 5 O at 1.98–2.27 Å
V ×2; neighbours 6 O at 1.61–2.29 Å
V ×2; neighbours 6 O at 1.65–2.42 Å
V ×2; neighbours 6 O at 1.64–2.29 Å
V ×2; neighbours 6 O at 1.64–2.17 Å
V ×2; neighbours 6 O at 1.56–2.66 Å
V ×2; neighbours 6 O at 1.57–2.39 Å
V ×2; neighbours 6 O at 1.57–2.40 Å
V ×2; neighbours 6 O at 1.56–2.66 Å
V ×2; neighbours 6 O at 1.64–2.13 Å
V ×2; neighbours 6 O at 1.64–2.30 Å
V ×2; neighbours 6 O at 1.65–2.51 Å
V ×2; neighbours 6 O at 1.59–2.27 Å
O ×2; neighbours 2 V at 1.61–2.42 Å
O ×2; neighbours 4 V at 1.88–2.29 Å
O ×2; neighbours 3 V at 1.89–1.97 Å
O ×2; neighbours 3 V at 1.73–2.29 Å
O ×2; neighbours 3 V at 1.87–2.09 Å
O ×2; neighbours 1 V at 1.65 Å, 3 Li at 1.96–2.27 Å
O ×2; neighbours 2 V at 1.64–2.02 Å
O ×2; neighbours 2 V at 1.64–2.66 Å, 2 Li at 2.19 Å
O ×2; neighbours 3 V at 1.89–1.96 Å
O ×2; neighbours 4 V at 1.88–2.39 Å
O ×2; neighbours 3 V at 1.86–2.00 Å
O ×2; neighbours 3 V at 1.88–2.00 Å
O ×2; neighbours 1 V at 1.56 Å
O ×2; neighbours 1 V at 1.57 Å
O ×2; neighbours 1 V at 1.57 Å
O ×2; neighbours 2 V at 1.70–1.88 Å
O ×2; neighbours 1 V at 1.56 Å
O ×2; neighbours 3 V at 1.90–1.95 Å
O ×2; neighbours 3 V at 1.87–1.99 Å
O ×2; neighbours 4 V at 1.89–2.40 Å
O ×2; neighbours 3 V at 1.89–1.95 Å
O ×2; neighbours 2 V at 1.64–2.66 Å, 2 Li at 2.17 Å
O ×2; neighbours 2 V at 1.64–2.04 Å
O ×2; neighbours 1 V at 1.65 Å, 3 Li at 1.98–2.27 Å
O ×2; neighbours 3 V at 1.89–1.99 Å
O ×2; neighbours 3 V at 1.81–2.06 Å
O ×2; neighbours 3 V at 1.89–1.96 Å
O ×2; neighbours 4 V at 1.89–2.30 Å
O ×2; neighbours 2 V at 1.59–2.51 Å
Volume 496.4 Å³ per formula unit, formation energy -2.388 eV/atom

---

LiV3O8
Space group P1 (No. 1), 12 atoms in the conventional cell
Cell: a = 3.630 Å, b = 6.343 Å, c = 6.488 Å, α = 106.88 °, β = 91.17 °, γ = 105.94 °
Li ×1; neighbours 5 O at 1.92–2.46 Å
V ×1; neighbours 6 O at 1.66–2.24 Å
V ×1; neighbours 6 O at 1.65–2.59 Å
V ×1; neighbours 6 O at 1.58–2.31 Å
O ×1; neighbours 3 V at 1.78–2.24 Å, 1 Li at 2.21 Å
O ×1; neighbours 2 V at 1.68–2.09 Å, 1 Li at 1.96 Å
O ×1; neighbours 2 V at 1.65–2.08 Å
O ×1; neighbours 3 V at 1.66–2.59 Å
O ×1; neighbours 2 V at 1.75–2.31 Å, 2 Li at 1.92–1.95 Å
O ×1; neighbours 1 V at 1.58 Å
O ×1; neighbours 3 V at 1.90–1.92 Å
O ×1; neighbours 2 V at 1.69–2.02 Å, 1 Li at 2.46 Å
Volume 136.6 Å³ per formula unit, formation energy -2.281 eV/atom

---

LiVO2
Space group P-1 (No. 2), 20 atoms in the conventional cell
Cell: a = 5.049 Å, b = 5.056 Å, c = 7.754 Å, α = 71.03 °, β = 71.31 °, γ = 80.04 °
Li ×2; neighbours 6 O at 2.05–2.26 Å
Li ×2; neighbours 6 O at 1.98–2.39 Å
Li ×1; neighbours 6 O at 2.06–2.16 Å
V ×1; neighbours 6 O at 2.01–2.03 Å
V ×2; neighbours 6 O at 1.88–2.11 Å, 1 V at 2.79 Å
V ×2; neighbours 6 O at 1.92–2.07 Å
O ×2; neighbours 4 V at 2.03–2.11 Å, 2 Li at 2.13–2.26 Å
O ×2; neighbours 2 V at 1.88–2.03 Å, 4 Li at 1.98–2.11 Å
O ×2; neighbours 4 V at 2.02–2.09 Å, 2 Li at 2.20–2.39 Å
O ×2; neighbours 3 V at 1.98–2.04 Å, 3 Li at 2.08–2.22 Å
O ×2; neighbours 2 V at 1.92–1.97 Å, 4 Li at 2.01–2.09 Å
Volume 35.4 Å³ per formula unit, formation energy -2.493 eV/atom